Crystal structures (calculated, ±1.2 kcal/mol per atom)

Mg7La
Space group P-6m2 (No. 187), 8 atoms in the conventional cell
Cell: a = 6.739 Å, c = 5.177 Å
La ×1 at 0.3333 0.6667 0.0000
Mg ×3 at 0.8276 0.6551 0.0000
Mg ×3 at 0.5072 0.4928 0.5000
Mg ×1 at 0.0000 0.0000 0.5000
Volume 203.7 Å³ per formula unit, formation energy 1 kcal/mol

MgLa5
Space group Amm2 (No. 38), 12 atoms in the conventional cell
Cell: a = 5.947 Å, b = 3.759 Å, c = 18.884 Å
La ×2 at 0.0000 0.0000 0.0052
La ×2 at 0.0000 0.5000 0.1759
La ×2 at 0.0000 0.0000 0.3329
La ×2 at 0.5000 0.5000 0.0557
La ×2 at 0.5000 0.5000 0.3770
Mg ×2 at 0.5000 0.0000 0.2194
Volume 211.1 Å³ per formula unit, formation energy 1 kcal/mol

MgLa2
Space group C2/c (No. 15), 12 atoms in the conventional cell
Cell: a = 10.673 Å, b = 6.328 Å, c = 6.866 Å, β = 122.85 °
La ×8 at 0.3288 0.9024 0.2551
Mg ×4 at 0.5000 0.5850 0.7500
Volume 97.4 Å³ per formula unit, formation energy -2 kcal/mol

Mg2La
Space group Fd-3m (No. 227), 24 atoms in the conventional cell, origin choice 2
Cell: a = 8.746 Å
La ×8 at 0.6250 0.1250 0.6250
Mg ×16 at 0.2500 0.7500 0.0000
Volume 83.6 Å³ per formula unit, formation energy -10 kcal/mol

MgLa2
Space group Cmcm (No. 63), 12 atoms in the conventional cell
Cell: a = 3.919 Å, b = 17.812 Å, c = 5.716 Å
La ×4 at 0.0000 0.5853 0.2500
La ×4 at 0.5000 0.7728 0.2500
Mg ×4 at 0.0000 0.9302 0.2500
Volume 99.8 Å³ per formula unit, formation energy -6 kcal/mol

MgLa3
Space group Imm2 (No. 44), 8 atoms in the conventional cell
Cell: a = 3.971 Å, b = 12.048 Å, c = 5.772 Å
La ×2 at 0.5000 0.0000 0.0845
La ×4 at 0.0000 0.7242 0.0821
Mg ×2 at 0.5000 0.5000 0.0851
Volume 138.1 Å³ per formula unit, formation energy -4 kcal/mol

---

MgLa3
Space group P6_3/mmc (No. 194), 8 atoms in the conventional cell
Cell: a = 7.322 Å, c = 5.791 Å
La ×6; neighbours 12 La at 3.49–5.05 Å, 4 Mg at 3.53–3.66 Å
Mg ×2; neighbours 12 La at 3.53–3.66 Å
Volume 134.5 Å³ per formula unit, formation energy -1 kcal/mol

Mg2La
Space group P6/mmm (No. 191), 3 atoms in the conventional cell
Cell: a = 5.337 Å, c = 3.415 Å
La ×1; neighbours 2 La at 3.41 Å, 12 Mg at 3.52 Å
Mg ×2; neighbours 5 Mg at 3.08–3.41 Å, 6 La at 3.52 Å
Volume 84.2 Å³ per formula unit, formation energy -9 kcal/mol

Mg5La
Space group C2/m (No. 12), 12 atoms in the conventional cell
Cell: a = 13.820 Å, b = 3.264 Å, c = 7.023 Å, β = 103.85 °
La ×2; neighbours 2 La at 3.26 Å, 12 Mg at 3.40–4.27 Å
Mg ×4; neighbours 9 Mg at 3.14–3.39 Å, 3 La at 3.45–4.27 Å
Mg ×4; neighbours 9 Mg at 3.10–3.27 Å, 2 La at 3.40 Å
Mg ×2; neighbours 10 Mg at 3.20–3.39 Å, 2 La at 3.51 Å
Volume 153.8 Å³ per formula unit, formation energy -3 kcal/mol

Mg6LaMn
Space group Pm (No. 6), 8 atoms in the conventional cell
Cell: a = 6.168 Å, b = 5.012 Å, c = 6.550 Å, β = 104.79 °
La ×1; neighbours 2 Mn at 3.13–3.39 Å, 12 Mg at 3.28–4.19 Å, 2 La at 5.01 Å
Mg ×1; neighbours 1 Mn at 2.93 Å, 6 Mg at 3.06–3.38 Å, 2 La at 3.28–3.30 Å
Mg ×1; neighbours 8 Mg at 3.06–3.38 Å, 2 Mn at 3.15–3.43 Å, 2 La at 3.56–4.19 Å
Mg ×1; neighbours 2 Mn at 2.88 Å, 7 Mg at 3.16–3.35 Å, 2 La at 3.32 Å
Mg ×1; neighbours 7 Mg at 3.16–3.33 Å, 2 Mn at 3.20 Å, 2 La at 3.48 Å
Mg ×1; neighbours 7 Mg at 3.14–3.33 Å, 2 Mn at 3.36 Å, 2 La at 3.44 Å
Mg ×1; neighbours 9 Mg at 3.06–3.35 Å, 2 La at 3.36 Å
Mn ×1; neighbours 9 Mg at 2.88–3.43 Å, 2 La at 3.13–3.39 Å
Volume 195.8 Å³ per formula unit, formation energy 8 kcal/mol

Mg14LaMn
Space group Amm2 (No. 38), 32 atoms in the conventional cell
Cell: a = 10.334 Å, b = 6.387 Å, c = 11.465 Å
La ×2; neighbours 2 Mn at 3.20 Å, 14 Mg at 3.24–4.33 Å
Mg ×2; neighbours 12 Mg at 3.16–3.31 Å
Mg ×2; neighbours 12 Mg at 3.14–3.29 Å
Mg ×4; neighbours 2 Mn at 3.04–3.52 Å, 8 Mg at 3.10–3.29 Å, 2 La at 3.26–3.30 Å
Mg ×4; neighbours 12 Mg at 3.10–3.35 Å
Mg ×8; neighbours 10 Mg at 3.15–3.35 Å, 1 Mn at 3.19 Å, 1 La at 3.28 Å
Mg ×4; neighbours 1 Mn at 3.07 Å, 11 Mg at 3.15–3.35 Å, 2 La at 4.33 Å
Mg ×4; neighbours 11 Mg at 3.10–3.34 Å, 1 La at 3.24 Å
Mn ×2; neighbours 10 Mg at 3.04–3.52 Å, 2 La at 3.20 Å
Volume 378.3 Å³ per formula unit, formation energy 14 kcal/mol

Mg2La5Mn3O15
Space group P-1 (No. 2), 50 atoms in the conventional cell
Cell: a = 7.736 Å, b = 9.363 Å, c = 9.500 Å, α = 81.30 °, β = 66.33 °, γ = 66.72 °
La ×2; neighbours 12 O at 2.42–3.11 Å
La ×2; neighbours 12 O at 2.43–3.08 Å
La ×2; neighbours 12 O at 2.42–3.11 Å
La ×2; neighbours 12 O at 2.43–3.08 Å
La ×2; neighbours 12 O at 2.42–3.11 Å
Mg ×2; neighbours 6 O at 2.02 Å
Mg ×2; neighbours 6 O at 2.02 Å
Mn ×2; neighbours 6 O at 1.89 Å
Mn ×2; neighbours 6 O at 1.89 Å
Mn ×1; neighbours 6 O at 1.90 Å
Mn ×1; neighbours 6 O at 2.02–2.05 Å
O ×2; neighbours 1 Mn at 1.89 Å, 1 Mg at 2.03 Å, 4 La at 2.43–3.08 Å
O ×2; neighbours 1 Mn at 1.89 Å, 1 Mg at 2.02 Å, 4 La at 2.42–3.09 Å
O ×2; neighbours 1 Mn at 1.89 Å, 1 Mg at 2.02 Å, 4 La at 2.43–3.05 Å
O ×2; neighbours 1 Mn at 1.90 Å, 1 Mg at 2.03 Å, 4 La at 2.42–3.08 Å
O ×2; neighbours 2 Mn at 1.89–2.05 Å, 4 La at 2.44–3.11 Å
O ×2; neighbours 1 Mn at 1.89 Å, 1 Mg at 2.02 Å, 4 La at 2.42–3.08 Å
O ×2; neighbours 1 Mn at 1.90 Å, 1 Mg at 2.03 Å, 4 La at 2.43–3.10 Å
O ×2; neighbours 1 Mn at 1.89 Å, 1 Mg at 2.03 Å, 4 La at 2.43–3.07 Å
O ×2; neighbours 1 Mn at 1.90 Å, 1 Mg at 2.02 Å, 4 La at 2.43–3.06 Å
O ×2; neighbours 2 Mn at 1.89–2.05 Å, 4 La at 2.44–3.11 Å
O ×2; neighbours 1 Mn at 1.89 Å, 1 Mg at 2.03 Å, 4 La at 2.43–3.10 Å
O ×2; neighbours 1 Mn at 1.89 Å, 1 Mg at 2.03 Å, 4 La at 2.42–3.08 Å
O ×2; neighbours 1 Mn at 1.90 Å, 1 Mg at 2.03 Å, 4 La at 2.43–3.04 Å
O ×2; neighbours 1 Mn at 1.90 Å, 1 Mg at 2.03 Å, 4 La at 2.44–3.07 Å
O ×2; neighbours 2 Mn at 1.90–2.02 Å, 4 La at 2.44–3.11 Å
Volume 289.5 Å³ per formula unit, formation energy -1818 kcal/mol

MgLaMnO3
Space group Imm2 (No. 44), 12 atoms in the conventional cell
Cell: a = 3.289 Å, b = 4.084 Å, c = 11.165 Å
La ×2; neighbours 8 O at 2.57–2.72 Å
Mg ×2; neighbours 5 O at 2.03–2.07 Å
Mn ×2; neighbours 5 O at 2.05–2.28 Å
O ×2; neighbours 2 Mg at 2.05 Å, 2 Mn at 2.28 Å, 2 La at 2.57 Å
O ×2; neighbours 1 Mg at 2.03 Å, 1 Mn at 2.15 Å, 4 La at 2.62 Å
O ×2; neighbours 2 Mn at 2.05 Å, 2 Mg at 2.07 Å, 2 La at 2.72 Å
Volume 75.0 Å³ per formula unit, formation energy -363 kcal/mol

MgLa4MnO8
Space group P1 (No. 1), 14 atoms in the conventional cell
Cell: a = 4.728 Å, b = 5.508 Å, c = 9.337 Å, α = 106.50 °, β = 103.83 °, γ = 91.99 °
La ×1; neighbours 7 O at 2.33–3.19 Å
La ×1; neighbours 9 O at 2.37–3.34 Å
La ×1; neighbours 8 O at 2.34–3.29 Å
La ×1; neighbours 7 O at 2.30–3.20 Å
Mg ×1; neighbours 5 O at 1.96–2.03 Å
Mn ×1; neighbours 5 O at 2.02–2.11 Å
O ×1; neighbours 1 Mg at 2.03 Å, 1 Mn at 2.08 Å, 4 La at 2.36–3.21 Å
O ×1; neighbours 1 Mg at 2.02 Å, 1 Mn at 2.11 Å, 4 La at 2.42–3.13 Å
O ×1; neighbours 1 Mg at 1.99 Å, 1 Mn at 2.03 Å, 3 La at 2.34–2.70 Å
O ×1; neighbours 1 Mg at 1.99 Å, 1 Mn at 2.06 Å, 4 La at 2.37–3.34 Å
O ×1; neighbours 1 Mg at 1.96 Å, 4 La at 2.38–3.18 Å
O ×1; neighbours 4 La at 2.30–3.19 Å
O ×1; neighbours 4 La at 2.33–3.20 Å
O ×1; neighbours 1 Mn at 2.02 Å, 4 La at 2.38–3.29 Å
Volume 225.0 Å³ per formula unit, formation energy -1007 kcal/mol